Relaxed crystal structures (computed, from a machine-learned potential, ±1.2 kcal/mol per atom)

### MgTi3
Space group Pmm2 (No. 25), 4 atoms in the conventional cell
Cell: a = 2.906 Å, b = 4.814 Å, c = 5.247 Å
Mg ×1; neighbours 2 Mg at 2.91 Å, 10 Ti at 2.96–3.04 Å
Ti ×1; neighbours 10 Ti at 2.86–3.14 Å, 2 Mg at 2.96 Å
Ti ×1; neighbours 8 Ti at 2.86–3.14 Å, 4 Mg at 3.00 Å
Ti ×1; neighbours 8 Ti at 2.90–2.94 Å, 4 Mg at 2.96–3.04 Å
Volume 73.4 Å³ per formula unit, formation energy 14 kcal/mol

---

### MgTi
Space group Cm (No. 8), 12 atoms in the conventional cell
Cell: a = 11.209 Å, b = 2.987 Å, c = 7.232 Å, β = 104.99 °
Mg ×2; neighbours 5 Mg at 2.99–3.11 Å, 7 Ti at 3.00–3.02 Å
Mg ×2; neighbours 6 Mg at 2.95–3.11 Å, 6 Ti at 3.08–3.16 Å
Mg ×2; neighbours 7 Mg at 2.95–3.10 Å, 5 Ti at 2.99–3.12 Å
Ti ×2; neighbours 7 Ti at 2.83–3.23 Å, 5 Mg at 3.00–3.12 Å
Ti ×2; neighbours 6 Ti at 2.79–3.23 Å, 6 Mg at 2.99–3.08 Å
Ti ×2; neighbours 5 Ti at 2.79–2.99 Å, 7 Mg at 3.01–3.16 Å
Volume 39.0 Å³ per formula unit, formation energy 5 kcal/mol

---

### Mg3Ti
Space group Pmmn (No. 59), 8 atoms in the conventional cell
Cell: a = 4.904 Å, b = 6.141 Å, c = 5.546 Å
Mg ×4; neighbours 8 Mg at 3.04–3.20 Å, 4 Ti at 3.07–3.25 Å
Mg ×2; neighbours 4 Ti at 2.99–3.07 Å, 8 Mg at 3.04–3.20 Å
Ti ×2; neighbours 12 Mg at 2.99–3.25 Å
Volume 83.5 Å³ per formula unit, formation energy 19 kcal/mol

---

### MgTi2
Space group C2/m (No. 12), 12 atoms in the conventional cell
Cell: a = 10.843 Å, b = 2.922 Å, c = 7.361 Å, β = 104.98 °
Mg ×4; neighbours 5 Mg at 2.84–2.99 Å, 7 Ti at 3.08–3.13 Å
Ti ×4; neighbours 9 Ti at 2.81–2.95 Å, 3 Mg at 3.08–3.13 Å
Ti ×4; neighbours 8 Ti at 2.78–2.95 Å, 4 Mg at 3.13 Å
Volume 56.3 Å³ per formula unit, formation energy 4 kcal/mol

---

### MgTi
Space group Pnma (No. 62), 8 atoms in the conventional cell
Cell: a = 5.358 Å, b = 4.854 Å, c = 5.920 Å
Mg ×4; neighbours 8 Ti at 2.91–3.16 Å, 4 Mg at 3.02–3.05 Å
Ti ×4; neighbours 8 Mg at 2.91–3.16 Å, 4 Ti at 3.02–3.11 Å
Volume 38.5 Å³ per formula unit, formation energy 12 kcal/mol

---

### MgTi
Space group C2/m (No. 12), 8 atoms in the conventional cell
Cell: a = 10.331 Å, b = 3.069 Å, c = 5.186 Å, β = 110.82 °
Mg ×4; neighbours 5 Mg at 2.90–3.07 Å, 8 Ti at 2.99–3.67 Å
Ti ×4; neighbours 5 Ti at 2.78–3.07 Å, 8 Mg at 2.99–3.67 Å
Volume 38.4 Å³ per formula unit, formation energy 7 kcal/mol